## Polymorphs of CoH16P3N4O11 (computed, from a machine-learned potential, ±5 kcal/mol)

A) P2_1, 354.2 Å³ per formula unit, energy above the lowest 94.2 kcal/mol; a = 7.894 Å, b = 11.287 Å, c = 8.034 Å, β = 98.3 °
   Co: 4 N at 1.93–2.14 Å, 2 O at 2.01–2.23 Å
   P: 4 O at 1.48–1.64 Å
   H: 0 to 1 N at 1.01 Å, 0 to 1 O at 0.98–1.03 Å
   N: 1 to 3 H at 1.01 Å, 0 to 1 N at 1.35 Å, 1 Co at 1.93–2.14 Å
   O: 0 to 2 P at 1.48–1.64 Å, 0 to 2 H at 0.98–1.03 Å, 0 to 1 Co at 2.01–2.23 Å
B) P2_1/c, 300.4 Å³ per formula unit, energy above the lowest 0.0 kcal/mol; a = 7.189 Å, b = 13.872 Å, c = 13.684 Å, β = 118.3 °
   Co: 4 N at 1.91–1.95 Å, 2 O at 1.92–1.93 Å
   P: 4 O at 1.48–1.61 Å
   H: 0 to 1 N at 1.01 Å, 0 to 1 O at 0.97–1.01 Å
   N: 3 H at 1.01 Å, 1 Co at 1.91–1.95 Å
   O: 0 to 2 P at 1.48–1.61 Å, 0 to 1 Co at 1.92–1.93 Å, 0 to 2 H at 0.97–1.01 Å
C) P2_1, 305.9 Å³ per formula unit, energy above the lowest 1.6 kcal/mol; a = 7.386 Å, b = 10.314 Å, c = 8.144 Å, β = 99.5 °
   Co: 4 N at 1.92–1.95 Å, 2 O at 1.93 Å
   P: 4 O at 1.48–1.63 Å
   H: 0 to 1 N at 1.02 Å, 0 to 1 O at 0.98–1.02 Å
   N: 3 H at 1.02 Å, 1 Co at 1.92–1.95 Å
   O: 0 to 2 P at 1.48–1.63 Å, 0 to 2 H at 0.98–1.02 Å, 0 to 1 Co at 1.93 Å

---

## Polymorphs of CoH28B12N2O30 (±7 meV/atom)

a) P-1, 604.4 Å³ per formula unit, energy above the lowest 0 meV/atom
   Co: 6 O at 2.08–2.11 Å
   B: 3 to 4 O at 1.35–1.52 Å
   H: 0 to 1 O at 0.97–0.99 Å, 0 to 1 N at 1.02 Å
   N: 4 H at 1.02 Å
   O: 0 to 2 H at 0.97–0.99 Å, 0 to 3 B at 1.35–1.52 Å, 0 to 1 Co at 2.08–2.11 Å

b) P-1, 660.9 Å³ per formula unit, energy above the lowest 12 meV/atom
   Co: 6 O at 2.06–2.11 Å
   B: 3 to 4 O at 1.35–1.52 Å
   H: 0 to 1 O at 0.96–0.98 Å, 0 to 1 N at 1.02 Å
   N: 4 H at 1.02 Å
   O: 0 to 2 H at 0.96–0.98 Å, 0 to 3 B at 1.35–1.52 Å, 0 to 1 Co at 2.06–2.11 Å

---

## Polymorphs of CoH2BPO6

a) P3_121, 100.7 Å³ per formula unit, energy above the lowest 0 meV/atom
   Co: 6 O at 2.05–2.14 Å
   B: 4 O at 1.45–1.50 Å
   P: 4 O at 1.51–1.55 Å
   H: 1 O at 0.97 Å
   O: 0 to 1 H at 0.97 Å, 0 to 1 B at 1.45–1.50 Å, 0 to 2 Co at 2.05–2.14 Å, 0 to 1 P at 1.51–1.55 Å

b) P3_1, 103.8 Å³ per formula unit, energy above the lowest 72 meV/atom
   Co: 6 O at 1.96–2.20 Å
   B: 3 to 4 O at 1.29–1.50 Å
   P: 4 O at 1.50–1.57 Å
   H: 1 O at 0.97–0.99 Å
   O: 0 to 1 H at 0.97–0.99 Å, 0 to 1 B at 1.29–1.50 Å, 0 to 2 Co at 1.96–2.20 Å, 0 to 1 P at 1.50–1.57 Å

---

## Polymorphs of CoH2SeO4

a) P2_1/c, 87.3 Å³ per formula unit, energy above the lowest 1 meV/atom
   Co: 6 O at 2.04–2.18 Å
   H: 1 O at 0.97 Å
   H: 1 O at 0.97 Å
   Se: 3 O at 1.66–1.73 Å
   O: 2 H at 0.97 Å, 1 Co at 2.11 Å
   O: 1 Se at 1.73 Å, 2 Co at 2.04–2.18 Å
   O: 1 Se at 1.66 Å, 1 Co at 2.11 Å
   O: 1 Se at 1.72 Å, 2 Co at 2.05–2.16 Å

b) P2_1/c, 87.1 Å³ per formula unit, energy above the lowest 0 meV/atom
   Co: 6 O at 2.04–2.20 Å
   H: 1 O at 0.98 Å
   H: 1 O at 0.97 Å
   Se: 3 O at 1.66–1.73 Å
   O: 1 Se at 1.72 Å, 2 Co at 2.04–2.14 Å
   O: 1 Se at 1.73 Å, 2 Co at 2.05–2.20 Å
   O: 1 Se at 1.66 Å, 1 Co at 2.12 Å
   O: 2 H at 0.97 Å, 1 Co at 2.11 Å

---

## Polymorphs of CoH3PO5 (±6 kJ/mol)

a) P1, 99.1 Å³ per formula unit, relative energy 340.9 kJ/mol; a = 8.387 Å, b = 9.376 Å, c = 9.549 Å, α = 104.3 °, β = 112.6 °, γ = 108.7 °
   Co: 3 to 6 O at 1.62–2.39 Å, 0 to 1 H at 1.44 Å
   P: 4 to 6 O at 1.49–1.81 Å
   H: 0 to 1 O at 0.96–1.02 Å, 0 to 1 Co at 1.44 Å
   O: 0 to 1 P at 1.49–1.81 Å, 0 to 2 Co at 1.62–2.39 Å, 0 to 2 H at 0.96–1.02 Å

b) R-3, 93.0 Å³ per formula unit, relative energy 0.0 kJ/mol; a = 15.863 Å, c = 7.680 Å
   Co: 6 O at 2.05–2.16 Å
   P: 4 O at 1.52–1.60 Å
   H: 1 O at 0.97–1.00 Å
   O: 0 to 1 P at 1.52–1.60 Å, 0 to 2 Co at 2.05–2.16 Å, 0 to 2 H at 0.97–1.00 Å

---

## Polymorphs of CoH4SeO5 (±7 meV/atom)

1) P2_1/c, 107.5 Å³ per formula unit, energy above the lowest 48 meV/atom; a = 6.492 Å, b = 8.393 Å, c = 9.910 Å, β = 127.2 °
   Co: 6 O at 2.04–2.41 Å
   H: 1 O at 0.97–0.99 Å
   Se: 3 O at 1.69 Å
   O: 0 to 2 H at 0.97–0.99 Å, 1 to 2 Co at 2.04–2.41 Å, 0 to 1 Se at 1.69 Å
2) P2_1/c, 105.6 Å³ per formula unit, energy above the lowest 0 meV/atom; a = 6.479 Å, b = 8.729 Å, c = 9.162 Å, β = 125.4 °
   Co: 6 O at 2.04–2.17 Å
   H: 1 O at 0.97–0.99 Å
   Se: 3 O at 1.69–1.71 Å
   O: 0 to 1 Se at 1.69–1.71 Å, 1 to 2 Co at 2.04–2.17 Å, 0 to 2 H at 0.97–0.99 Å
3) P2_1/c, 119.4 Å³ per formula unit, energy above the lowest 58 meV/atom; a = 5.535 Å, b = 12.406 Å, c = 7.664 Å, β = 114.8 °
   Co: 6 O at 2.07–2.27 Å
   H: 1 O at 0.97 Å
   Se: 3 O at 1.68–1.72 Å
   O: 0 to 2 H at 0.97 Å, 0 to 1 Se at 1.68–1.72 Å, 0 to 2 Co at 2.07–2.27 Å